Relaxed crystal structures (computed, from a machine-learned potential, ±5 kJ/mol per atom)

### Ba6Mn5O16
Space group Cmce (No. 64), 108 atoms in the conventional cell
Cell: a = 5.681 Å, b = 13.102 Å, c = 19.885 Å
Ba ×8 at 0.5000 0.1455 0.9798; neighbours 12 O at 2.78–3.29 Å
Ba ×8 at 0.5000 0.4145 0.6783; neighbours 10 O at 2.64–2.85 Å
Ba ×8 at 0.5000 0.1227 0.6621; neighbours 11 O at 2.73–3.18 Å
Mn ×8 at 0.5000 0.3786 0.9073; neighbours 6 O at 1.87–1.93 Å, 2 Mn at 2.43–2.52 Å
Mn ×4 at 0.0000 0.0000 0.0000; neighbours 6 O at 1.90 Å, 2 Mn at 2.43 Å
Mn ×8 at 0.5000 0.2525 0.8119; neighbours 6 O at 1.79–2.08 Å, 1 Mn at 2.52 Å
O ×16 at 0.7181 0.2251 0.3858; neighbours 2 Mn at 1.89–1.94 Å, 4 Ba at 2.73–3.29 Å
O ×16 at 0.7743 0.0183 0.0692; neighbours 2 Mn at 1.90–1.92 Å, 4 Ba at 2.81–2.91 Å
O ×8 at 0.5000 0.3545 0.0029; neighbours 2 Mn at 1.91–1.93 Å, 4 Ba at 2.78–3.18 Å
O ×8 at 0.5000 0.4114 0.8158; neighbours 2 Mn at 1.87–2.08 Å, 4 Ba at 2.73–2.84 Å
O ×8 at 0.7500 0.2608 0.7500; neighbours 2 Mn at 1.88 Å, 4 Ba at 2.85–2.89 Å
O ×8 at 0.0000 0.1156 0.6842; neighbours 1 Mn at 1.79 Å, 5 Ba at 2.64–3.29 Å
Volume 370.0 Å³ per formula unit, formation energy -6791 kJ/mol

### Li2TeO3
Space group C2/m (No. 12), 24 atoms in the conventional cell
Cell: a = 5.113 Å, b = 9.416 Å, c = 7.613 Å, β = 94.67 °
Li ×8 at 0.2976 0.3425 0.8813; neighbours 4 O at 1.90–1.99 Å
Te ×4 at 0.2692 0.0000 0.7164; neighbours 3 O at 1.85 Å
O ×8 at 0.1754 0.1500 0.8564; neighbours 1 Te at 1.86 Å, 3 Li at 1.92–1.99 Å
O ×4 at 0.1295 0.5000 0.7631; neighbours 1 Te at 1.85 Å, 2 Li at 1.90 Å
Volume 91.3 Å³ per formula unit, formation energy -1066 kJ/mol

### Co5Te6
Space group R-3 (No. 148), 33 atoms in the conventional cell
Cell: a = 6.699 Å, c = 16.015 Å
Co ×6 at 0.0000 0.0000 0.1609; neighbours 6 Te at 2.55–2.62 Å, 1 Co at 2.76 Å
Co ×3 at 0.0000 0.0000 0.5000; neighbours 6 Te at 2.60 Å, 2 Co at 2.68 Å
Co ×6 at 0.0000 0.0000 0.3329; neighbours 6 Te at 2.59–2.63 Å, 2 Co at 2.68–2.76 Å
Te ×18 at 0.9965 0.3328 0.5817; neighbours 5 Co at 2.55–2.63 Å
Volume 207.5 Å³ per formula unit, formation energy -221 kJ/mol

### Cr2WRe
Space group Immm (No. 71), 8 atoms in the conventional cell
Cell: a = 3.022 Å, b = 4.297 Å, c = 8.461 Å
Cr ×4 at 0.5000 0.5000 0.7487; neighbours 4 W at 2.59–3.02 Å, 4 Re at 2.61–3.01 Å, 6 Cr at 2.63–3.02 Å
Re ×2 at 0.5000 0.0000 0.5000; neighbours 8 Cr at 2.61–3.01 Å, 4 W at 2.63 Å, 2 Re at 3.02 Å
W ×2 at 0.5000 0.0000 0.0000; neighbours 8 Cr at 2.59–3.02 Å, 4 Re at 2.63 Å, 2 W at 3.02 Å
Volume 54.9 Å³ per formula unit, formation energy 28 kJ/mol

### Pr3Gd3Mn23
Space group R3m (No. 160), 87 atoms in the conventional cell
Cell: a = 8.855 Å, c = 21.711 Å
Pr ×9 at 0.8017 0.6033 0.9005; neighbours 13 Mn at 3.07–3.74 Å, 2 Pr at 3.59 Å, 2 Gd at 3.61 Å
Gd ×9 at 0.5302 0.0603 0.7645; neighbours 13 Mn at 3.04–3.68 Å, 2 Pr at 3.61 Å, 2 Gd at 3.63 Å
Mn ×3 at 0.3333 0.6667 0.7870; neighbours 10 Mn at 2.59–3.01 Å, 3 Gd at 3.06 Å
Mn ×9 at 0.6793 0.8397 0.9602; neighbours 10 Mn at 2.61–3.01 Å, 1 Gd at 3.04 Å, 2 Pr at 3.08 Å
Mn ×3 at 0.0000 0.0000 0.8799; neighbours 10 Mn at 2.63–3.01 Å, 3 Pr at 3.07 Å
Mn ×9 at 0.6537 0.8268 0.7070; neighbours 10 Mn at 2.60–3.01 Å, 2 Gd at 3.05 Å, 1 Pr at 3.09 Å
Mn ×3 at 0.3333 0.6667 0.6676; neighbours 8 Mn at 2.59–2.63 Å, 3 Gd at 3.68 Å, 3 Pr at 3.74 Å
Mn ×3 at 0.3333 0.6667 0.9904; neighbours 9 Mn at 2.55–2.73 Å, 3 Gd at 3.13 Å
Mn ×9 at 0.1378 0.5689 0.8921; neighbours 9 Mn at 2.56–2.74 Å, 2 Pr at 3.15 Å, 1 Gd at 3.16 Å
Mn ×3 at 0.0000 0.0000 0.6770; neighbours 9 Mn at 2.58–2.73 Å, 3 Pr at 3.16 Å
Mn ×9 at 0.1964 0.0982 0.7745; neighbours 9 Mn at 2.55–2.74 Å, 1 Pr at 3.14 Å, 2 Gd at 3.14 Å
Mn ×9 at 0.1676 0.3353 0.8325; neighbours 8 Mn at 2.56–2.78 Å, 2 Gd at 3.17 Å, 2 Pr at 3.20 Å
Mn ×9 at 0.8322 0.6645 0.6680; neighbours 8 Mn at 2.55–2.75 Å, 2 Gd at 3.15 Å, 2 Pr at 3.22 Å
Volume 491.4 Å³ per formula unit, formation energy 17 kJ/mol
Same arrangement of atoms: Y3Th3Mn23, Pr3Tm3Mn23, Gd3Y3Fe23

### LiLa4MnO8
Space group Cmmm (No. 65), 28 atoms in the conventional cell
Cell: a = 5.323 Å, b = 12.897 Å, c = 5.323 Å
Li ×2 at 0.5000 0.0000 0.0000; neighbours 6 O at 1.90–2.33 Å
La ×4 at 0.0000 0.8623 0.0000; neighbours 9 O at 2.35–2.72 Å
La ×4 at 0.5000 0.8636 0.5000; neighbours 9 O at 2.39–2.72 Å
Mn ×2 at 0.5000 0.5000 0.5000; neighbours 6 O at 1.86–2.30 Å
O ×4 at 0.0000 0.8216 0.5000; neighbours 1 Mn at 2.30 Å, 5 La at 2.39–2.72 Å
O ×4 at 0.5000 0.8196 0.0000; neighbours 1 Li at 2.33 Å, 5 La at 2.35–2.72 Å
O ×8 at 0.2478 0.0000 0.2535; neighbours 1 Mn at 1.86 Å, 1 Li at 1.90 Å, 4 La at 2.57–2.59 Å
Volume 182.7 Å³ per formula unit, formation energy -4470 kJ/mol

### K4MgV2O7
Space group P1 (No. 1), 14 atoms in the conventional cell
Cell: a = 5.747 Å, b = 6.208 Å, c = 7.445 Å, α = 90.69 °, β = 104.20 °, γ = 110.05 °
K ×1 at 0.3217 0.6941 0.3110; neighbours 7 O at 2.76–3.51 Å
K ×1 at 0.5887 0.1849 0.7488; neighbours 7 O at 2.51–3.28 Å
K ×1 at 0.0193 0.1065 0.4211; neighbours 6 O at 2.56–3.40 Å
K ×1 at 0.0603 0.0563 0.9808; neighbours 6 O at 2.58–3.08 Å
Mg ×1 at 0.8931 0.6283 0.6228; neighbours 4 O at 1.91–2.02 Å
V ×1 at 0.3514 0.5967 0.8135; neighbours 4 O at 1.78–1.81 Å
V ×1 at 0.6529 0.3867 0.2175; neighbours 4 O at 1.71–1.89 Å
O ×1 at 0.2306 0.8310 0.7820; neighbours 1 V at 1.81 Å, 1 Mg at 1.98 Å, 3 K at 2.51–3.40 Å
O ×1 at 0.6166 0.6675 0.7133; neighbours 1 V at 1.78 Å, 1 Mg at 1.96 Å, 4 K at 2.96–3.28 Å
O ×1 at 0.8551 0.3021 0.1245; neighbours 1 V at 1.71 Å, 4 K at 2.58–2.94 Å
O ×1 at 0.8347 0.6659 0.3626; neighbours 1 V at 1.85 Å, 1 Mg at 1.91 Å, 3 K at 2.56–2.94 Å
O ×1 at 0.0466 0.3823 0.6914; neighbours 1 V at 1.81 Å, 1 Mg at 2.02 Å, 3 K at 2.57–2.98 Å
O ×1 at 0.4324 0.4839 0.0306; neighbours 2 V at 1.79–1.89 Å, 3 K at 2.73–3.26 Å
O ×1 at 0.4716 0.1909 0.3407; neighbours 1 V at 1.74 Å, 6 K at 2.69–3.51 Å
Volume 240.5 Å³ per formula unit, formation energy -3062 kJ/mol

### Al2Sn
Space group Fm-3m (No. 225), 12 atoms in the conventional cell
Cell: a = 6.612 Å
Al ×8 at 0.7500 0.7500 0.7500; neighbours 4 Sn at 2.86 Å
Sn ×4 at 0.0000 0.5000 0.0000; neighbours 8 Al at 2.86 Å
Volume 72.3 Å³ per formula unit, formation energy 95 kJ/mol
Same arrangement of atoms: Na2S, RuSi2, Li2Te, TiO2

* * *

Relaxed crystal structure

KMg14Fe
Space group Amm2 (No. 38), 32 atoms in the conventional cell
Cell: a = 10.360 Å, b = 6.405 Å, c = 11.270 Å
K ×2; neighbours 14 Mg at 3.22–4.29 Å, 2 Fe at 3.22 Å
Mg ×2; neighbours 12 Mg at 3.15–3.32 Å
Mg ×2; neighbours 12 Mg at 3.11–3.28 Å
Mg ×4; neighbours 1 Fe at 2.93 Å, 8 Mg at 3.11–3.34 Å, 2 K at 3.22–3.27 Å
Mg ×4; neighbours 12 Mg at 3.06–3.38 Å
Mg ×8; neighbours 10 Mg at 3.10–3.35 Å, 1 Fe at 3.14 Å, 1 K at 3.30 Å
Mg ×4; neighbours 1 Fe at 3.07 Å, 11 Mg at 3.13–3.38 Å, 2 K at 4.29 Å
Mg ×4; neighbours 11 Mg at 3.06–3.34 Å, 1 K at 3.26 Å
Fe ×2; neighbours 8 Mg at 2.93–3.14 Å, 2 K at 3.22 Å
Volume 373.9 Å³ per formula unit, formation energy 286 kJ/mol